Crystal structures (calculated, machine-learned potential, ±0.03 eV per atom)

AlNBr3
Space group Pbca (No. 61), 80 atoms in the conventional cell
Cell: a = 11.715 Å, b = 16.744 Å, c = 12.564 Å
Al ×8 at 0.0927 0.8293 0.3089; neighbours 4 Br at 2.24–2.45 Å
Al ×8 at 0.2239 0.5101 0.2707; neighbours 1 N at 1.97 Å, 3 Br at 2.22–2.40 Å
Br ×8 at 0.2386 0.7641 0.3841; neighbours 1 Al at 2.24 Å
Br ×8 at 0.0857 0.8356 0.1308; neighbours 1 Al at 2.24 Å
Br ×8 at 0.4180 0.7981 0.1125; neighbours 1 Al at 2.33 Å
Br ×8 at 0.2667 0.5878 0.1323; neighbours 1 Al at 2.23 Å
Br ×8 at 0.0891 0.5430 0.3873; neighbours 1 Al at 2.22 Å
Br ×8 at 0.3900 0.4683 0.3667; neighbours 2 Al at 2.40–2.45 Å
N ×8 at 0.9764 0.6525 0.1650
N ×8 at 0.3296 0.9094 0.2062; neighbours 1 Al at 1.97 Å
Volume 154.0 Å³ per formula unit, formation energy 0.04 eV per formula unit

---

Al2NBr7
Space group Pna2_1 (No. 33), 40 atoms in the conventional cell
Cell: a = 12.200 Å, b = 9.271 Å, c = 11.267 Å
Al ×4 at 0.8868 0.6200 0.4056; neighbours 4 Br at 2.23–2.41 Å
Al ×4 at 0.6767 0.5819 0.1676; neighbours 4 Br at 2.24–2.41 Å
Br ×4 at 0.5252 0.2775 0.0232; neighbours 1 Al at 2.25 Å
Br ×4 at 0.4848 0.0297 0.2922; neighbours 1 Al at 2.23 Å
Br ×4 at 0.7431 0.9839 0.0156; neighbours 1 Al at 2.37 Å, 1 Br at 2.83 Å
Br ×4 at 0.7576 0.7619 0.2940; neighbours 2 Al at 2.41 Å
Br ×4 at 0.7963 0.5341 0.0226; neighbours 1 Al at 2.24 Å
Br ×4 at 0.6577 0.3850 0.3033; neighbours 1 Al at 2.39 Å, 1 Br at 2.83 Å
Br ×4 at 0.5133 0.6723 0.1155; neighbours 1 Al at 2.24 Å
N ×4 at 0.8698 0.1180 0.2772
Volume 318.6 Å³ per formula unit, formation energy -4.60 eV per formula unit

---

AlNSeBr3
Space group P2_1/c (No. 14), 24 atoms in the conventional cell
Cell: a = 7.600 Å, b = 9.885 Å, c = 9.859 Å, β = 116.19 °
Al ×4 at 0.7301 0.8700 0.3427; neighbours 1 N at 1.91 Å, 3 Br at 2.25–2.30 Å
Se ×4 at 0.3421 0.5358 0.8714; neighbours 2 N at 1.80 Å, 1 Se at 2.71 Å
Br ×4 at 0.5575 0.3274 0.3696; neighbours 1 Al at 2.30 Å
Br ×4 at 0.1143 0.3222 0.5445; neighbours 1 Al at 2.25 Å
Br ×4 at 0.9066 0.0309 0.2893; neighbours 1 Al at 2.29 Å
N ×4 at 0.3951 0.0468 0.5478; neighbours 2 Se at 1.80 Å, 1 Al at 1.91 Å
Volume 166.2 Å³ per formula unit, formation energy -3.94 eV per formula unit